# Relaxed crystal structures (computed, ±0.7 kcal/mol per atom)

### Bi7O6F9
Space group Cc (No. 9), 176 atoms in the conventional cell
Cell: a = 5.414 Å, b = 38.194 Å, c = 12.357 Å, β = 90.11 °
Bi ×4 at 0.5154 0.2860 0.8795
Bi ×4 at 0.4924 0.7151 0.9045
Bi ×4 at 0.4632 0.5760 0.9023
Bi ×4 at 0.4861 0.4279 0.8909
Bi ×4 at 0.0443 0.5047 0.8860
Bi ×4 at 0.0304 0.3572 0.8800
Bi ×4 at 0.0203 0.6470 0.9094
Bi ×4 at 0.5266 0.6423 0.1162
Bi ×4 at 0.5185 0.3535 0.0868
Bi ×4 at 0.5460 0.4950 0.1152
Bi ×4 at 0.9674 0.4234 0.0993
Bi ×4 at 0.9843 0.5725 0.1106
Bi ×4 at 0.0084 0.7156 0.1131
Bi ×4 at 0.9884 0.2847 0.0956
O ×4 at 0.7574 0.4647 0.0046
O ×4 at 0.7621 0.3215 0.9788
O ×4 at 0.7664 0.6763 0.0218
O ×4 at 0.7329 0.3932 0.9936
O ×4 at 0.7351 0.6035 0.0044
O ×4 at 0.7376 0.7494 0.0006
O ×4 at 0.2496 0.7497 0.9999
O ×4 at 0.2411 0.3963 0.9982
O ×4 at 0.2321 0.6069 0.0070
O ×4 at 0.2573 0.6784 0.0189
O ×4 at 0.2717 0.3240 0.9766
O ×4 at 0.2573 0.5354 0.9964
F ×4 at 0.9271 0.2637 0.8105
F ×4 at 0.4376 0.2640 0.6894
F ×4 at 0.2153 0.3197 0.7561
F ×4 at 0.0583 0.7042 0.8345
F ×4 at 0.4471 0.3759 0.8170
F ×4 at 0.4208 0.6369 0.8308
F ×4 at 0.0791 0.4338 0.8190
F ×4 at 0.0315 0.5603 0.8200
F ×4 at 0.4210 0.4993 0.8175
F ×4 at 0.7477 0.5347 0.9921
F ×4 at 0.2473 0.4655 0.0084
F ×4 at 0.9224 0.5009 0.1838
F ×4 at 0.5311 0.4398 0.1810
F ×4 at 0.5820 0.5661 0.1830
F ×4 at 0.9303 0.3644 0.1707
F ×4 at 0.9512 0.6248 0.1819
F ×4 at 0.5713 0.2939 0.1632
F ×4 at 0.7137 0.6793 0.2510
Volume 319.4 Å³ per formula unit, formation energy -948 kcal/mol

### BiOF
Space group C2/c (No. 15), 24 atoms in the conventional cell
Cell: a = 8.086 Å, b = 8.128 Å, c = 6.974 Å, β = 124.55 °
Bi ×8 at 0.7867 0.8931 0.7620
O ×8 at 0.8847 0.8945 0.5194
F ×8 at 0.3631 0.8744 0.4691
Volume 47.2 Å³ per formula unit, formation energy -120 kcal/mol